## La5QPb3, Q = Co, Ni, Cu and Zn, space group P6_3/mcm (No. 193) (calculated, ±0.05 eV per atom)

- La5CoPb3: a 9.563 Å, c 6.991 Å, Q–La distance 2.87 Å, energy of formation −5.50 eV per formula unit
- La5NiPb3: a 9.565 Å, c 6.990 Å, Q–La distance 2.92 Å, energy of formation −6.11 eV per formula unit
- La5CuPb3: a 9.651 Å, c 6.856 Å, Q–La distance 3.06 Å, energy of formation −6.01 eV per formula unit
- La5ZnPb3: a 9.710 Å, c 6.801 Å, Q–La distance 3.14 Å, energy of formation −6.30 eV per formula unit

* * *

## La5Sn3G, G = Cl, Br and I, space group P6_3/mcm (No. 193) (±0.03 eV per atom)

| compound | a (Å) | c (Å) | formation energy (eV per formula unit) |
| --- | --- | --- | --- |
| La5Sn3Cl | 9.569 | 6.836 | -10.90 |
| La5Sn3Br | 9.620 | 6.906 | -10.17 |
| La5Sn3I | 9.695 | 7.032 | -9.09 |

* * *

## La7E3, E = Ni, Pd and Pt, space group P6_3mc (No. 186) (±0.05 eV per atom)

| compound | a (Å) | c (Å) | volume per formula unit (Å³) | formation energy from the elements (eV per formula unit) |
| --- | --- | --- | --- | --- |
| La7Ni3 | 10.134 | 6.427 | 285.8 | -1.76 |
| La7Pd3 | 10.353 | 6.506 | 301.9 | -4.78 |
| La7Pt3 | 10.343 | 6.493 | 300.8 | -6.81 |